## Relaxed crystal structures (calculated, from a machine-learned potential, ±3 kJ/mol per atom)

Na5Nd4Si4O17
Space group I-4 (No. 82), 60 atoms in the conventional cell
Cell: a = 11.812 Å, c = 5.485 Å
Na ×8 at 0.5891 0.1045 0.9826
Na ×2 at 0.0000 0.0000 0.0000
Nd ×8 at 0.8181 0.1153 0.5233
Si ×8 at 0.3975 0.7491 0.4886
O ×2 at 0.0000 0.0000 0.5000
O ×8 at 0.4643 0.7187 0.2375
O ×8 at 0.6067 0.1148 0.5329
O ×8 at 0.7683 0.2040 0.9388
O ×8 at 0.5470 0.3171 0.7187
Volume 382.7 Å³ per formula unit, formation energy -9049 kJ/mol

NaNdSiO4
Space group Pna2_1 (No. 33), 84 atoms in the conventional cell
Cell: a = 20.807 Å, b = 9.242 Å, c = 5.462 Å
Na ×4 at 0.4442 0.9325 0.9606
Na ×4 at 0.2771 0.5750 0.0164
Na ×4 at 0.1090 0.9266 0.0017
Nd ×4 at 0.3336 0.8035 0.5274
Nd ×4 at 0.1672 0.6997 0.5085
Nd ×4 at 0.0002 0.8033 0.4622
Si ×4 at 0.4231 0.5857 0.0051
Si ×4 at 0.2566 0.9175 0.0061
Si ×4 at 0.0909 0.5866 0.9726
O ×4 at 0.1088 0.9292 0.4457
O ×4 at 0.9987 0.9414 0.0734
O ×4 at 0.4159 0.6935 0.7725
O ×4 at 0.3931 0.6558 0.2538
O ×4 at 0.2740 0.5758 0.5702
O ×4 at 0.1675 0.5600 0.9348
O ×4 at 0.3324 0.9393 0.9377
O ×4 at 0.2465 0.8048 0.2312
O ×4 at 0.2261 0.8554 0.7530
O ×4 at 0.4436 0.9286 0.4575
O ×4 at 0.4243 0.1619 0.7339
O ×4 at 0.4313 0.1911 0.2496
Volume 87.5 Å³ per formula unit, formation energy -2207 kJ/mol

NaNd9Si6O26
Space group P3 (No. 143), 42 atoms in the conventional cell
Cell: a = 9.470 Å, c = 7.020 Å
Na ×1 at 0.3333 0.6667 0.4891
Nd ×1 at 0.6667 0.3333 0.0013
Nd ×1 at 0.6667 0.3333 0.5007
Nd ×1 at 0.3333 0.6667 0.9938
Nd ×3 at 0.2419 0.0106 0.7473
Nd ×3 at 0.7541 0.9870 0.2515
Si ×3 at 0.0309 0.6286 0.7483
Si ×3 at 0.9714 0.3708 0.2477
O ×3 at 0.0715 0.7577 0.5758
O ×3 at 0.8991 0.2504 0.0623
O ×3 at 0.9048 0.2519 0.4334
O ×3 at 0.0955 0.7429 0.9386
O ×3 at 0.8332 0.5088 0.7515
O ×3 at 0.1655 0.4789 0.2411
O ×1 at 0.0000 0.0000 0.7786
O ×1 at 0.0000 0.0000 0.2567
O ×3 at 0.1234 0.5251 0.7436
O ×3 at 0.8733 0.4719 0.2522
Volume 545.3 Å³ per formula unit, formation energy -14603 kJ/mol
Same arrangement of atoms: NaNd9Ge6O26

NaSr8NdTi10O30
Space group P1 (No. 1), 100 atoms in the conventional cell
Cell: a = 5.493 Å, b = 5.495 Å, c = 38.745 Å, α = 89.93 °, β = 89.96 °, γ = 89.97 °
Na: neighbours 9 to 11 O at 2.38–3.04 Å
Sr: neighbours 12 O at 2.48–3.08 Å
Nd: neighbours 12 O at 2.34–3.25 Å
Ti: neighbours 6 O at 1.83–2.12 Å
O: neighbours 2 Ti at 1.83–2.12 Å, 0 to 2 Nd at 2.34–3.25 Å, 0 to 2 Na at 2.38–3.04 Å, 0 to 4 Sr at 2.48–3.08 Å
Volume 584.8 Å³ per formula unit, formation energy -16595 kJ/mol

NaSr2NdTi4O12
Space group P1 (No. 1), 60 atoms in the conventional cell
Cell: a = 5.467 Å, b = 5.470 Å, c = 23.114 Å, α = 90.02 °, β = 90.06 °, γ = 90.00 °
Na ×1 at 0.5009 0.5168 0.8324
Na ×1 at 0.9990 0.0268 0.9974
Na ×1 at 0.5056 0.5341 0.1636
Sr ×1 at 0.4989 0.4914 0.3311
Sr ×1 at 0.9984 0.9907 0.4992
Sr ×1 at 0.9992 0.9932 0.3319
Sr ×1 at 0.5016 0.4953 0.6673
Sr ×1 at 0.5006 0.4909 0.4993
Sr ×1 at 0.0015 0.9941 0.6665
Nd ×1 at 0.0080 0.0157 0.8329
Nd ×1 at 0.5025 0.5267 0.9971
Nd ×1 at 0.9956 0.0412 0.1636
Ti ×1 at 0.0007 0.5238 0.0813
Ti ×1 at 0.9991 0.5185 0.9168
Ti ×1 at 0.4958 0.0222 0.0810
Ti ×1 at 0.5052 0.0171 0.9173
Ti ×1 at 0.9979 0.4891 0.4139
Ti ×1 at 0.0087 0.5176 0.2451
Ti ×1 at 0.5001 0.9906 0.5826
Ti ×1 at 0.5005 0.9892 0.4136
Ti ×1 at 0.4958 0.0129 0.2443
Ti ×1 at 0.0120 0.5076 0.7520
Ti ×1 at 0.0013 0.4903 0.5829
Ti ×1 at 0.5074 0.0095 0.7524
O ×1 at 0.4380 0.9931 0.8366
O ×1 at 0.7885 0.2046 0.9082
O ×1 at 0.2888 0.2799 0.9299
O ×1 at 0.9307 0.4902 0.0010
O ×1 at 0.0527 0.4894 0.8365
O ×1 at 0.2844 0.7092 0.0719
O ×1 at 0.7154 0.7082 0.9098
O ×1 at 0.7884 0.7808 0.0952
O ×1 at 0.2178 0.7751 0.9283
O ×1 at 0.4302 0.9800 0.1648
O ×1 at 0.5604 0.9824 0.0008
O ×1 at 0.7270 0.2640 0.2378
O ×1 at 0.2198 0.2134 0.0738
O ×1 at 0.2181 0.2150 0.2540
O ×1 at 0.7194 0.2741 0.0939
O ×1 at 0.9622 0.4941 0.3319
O ×1 at 0.0580 0.4806 0.1650
O ×1 at 0.2451 0.7510 0.4108
O ×1 at 0.7828 0.7796 0.2386
O ×1 at 0.7448 0.7436 0.4212
O ×1 at 0.2698 0.7239 0.2569
O ×1 at 0.4704 0.9958 0.5009
O ×1 at 0.5328 0.0011 0.3319
O ×1 at 0.7546 0.2423 0.5796
O ×1 at 0.2527 0.2516 0.4116
O ×1 at 0.2546 0.2531 0.5898
O ×1 at 0.7527 0.2434 0.4222
O ×1 at 0.9657 0.4957 0.6699
O ×1 at 0.0270 0.5007 0.5009
O ×1 at 0.2709 0.7226 0.7463
O ×1 at 0.7437 0.7426 0.5808
O ×1 at 0.7824 0.7809 0.7621
O ×1 at 0.2447 0.7523 0.5904
O ×1 at 0.5306 0.0024 0.6702
O ×1 at 0.2128 0.2114 0.7484
O ×1 at 0.7258 0.2667 0.7625
Volume 230.4 Å³ per formula unit, formation energy -6530 kJ/mol

NaSr2NdTi4O12
Space group P-42m (No. 111), 20 atoms in the conventional cell
Cell: a = 5.427 Å, c = 7.787 Å
Na ×1 at 0.0000 0.0000 0.5000
Sr ×1 at 0.5000 0.5000 0.0000
Sr ×1 at 0.0000 0.0000 0.0000
Nd ×1 at 0.5000 0.5000 0.5000
Ti ×4 at 0.0000 0.5000 0.2534
O ×4 at 0.7833 0.2167 0.7486
O ×4 at 0.2953 0.7047 0.2588
O ×2 at 0.5000 0.0000 0.5000
O ×2 at 0.0000 0.5000 0.0000
Volume 229.3 Å³ per formula unit, formation energy -6518 kJ/mol